Crystal structures (computed, from a machine-learned potential, ±0.05 eV/atom)

### CaMg14Cd
Space group P-6m2 (No. 187), 16 atoms in the conventional cell
Cell: a = 6.464 Å, c = 10.399 Å
Ca ×1 at 0.6667 0.3333 0.0000; neighbours 12 Mg at 3.23–3.29 Å
Mg ×3 at 0.6765 0.8383 0.0000; neighbours 10 Mg at 3.14–3.33 Å, 2 Ca at 3.23 Å
Mg ×3 at 0.6599 0.8299 0.5000; neighbours 10 Mg at 3.12–3.30 Å, 2 Cd at 3.23 Å
Mg ×6 at 0.8339 0.1661 0.2606; neighbours 1 Cd at 3.11 Å, 10 Mg at 3.12–3.27 Å, 1 Ca at 3.29 Å
Mg ×2 at 0.3333 0.6667 0.2427; neighbours 12 Mg at 3.17–3.24 Å
Cd ×1 at 0.6667 0.3333 0.5000; neighbours 12 Mg at 3.11–3.23 Å
Volume 376.3 Å³ per formula unit, formation energy 0.002 eV/atom

---

### LaSBr
Space group Pbca (No. 61), 24 atoms in the conventional cell
Cell: a = 6.970 Å, b = 13.956 Å, c = 7.148 Å
La ×8 at 0.2579 0.0936 0.9671; neighbours 4 S at 2.84–2.86 Å, 3 Br at 3.06–3.22 Å
S ×8 at 0.9990 0.4760 0.7417; neighbours 4 La at 2.84–2.86 Å
Br ×8 at 0.1531 0.2061 0.6073; neighbours 3 La at 3.06–3.22 Å
Volume 86.9 Å³ per formula unit, formation energy -2.404 eV/atom

---

### Pb5Zr3Ti2O15
Space group Cm (No. 8), 50 atoms in the conventional cell
Cell: a = 5.704 Å, b = 28.606 Å, c = 4.192 Å, β = 90.38 °
Zr ×4 at 0.9840 0.8968 0.4654; neighbours 6 O at 2.00–2.21 Å
Zr ×2 at 0.4824 0.0000 0.4636; neighbours 6 O at 2.02–2.20 Å
Ti ×4 at 0.4919 0.7980 0.4807; neighbours 6 O at 1.75–2.44 Å
Pb ×2 at 0.9387 0.0000 0.0124; neighbours 9 O at 2.38–3.03 Å
Pb ×4 at 0.4517 0.8951 0.0231; neighbours 7 O at 2.39–3.05 Å
Pb ×4 at 0.9843 0.7962 0.0362; neighbours 8 O at 2.42–2.96 Å
O ×4 at 0.0181 0.8962 0.9405; neighbours 2 Zr at 2.00–2.21 Å, 3 Pb at 2.49–3.02 Å
O ×4 at 0.4921 0.7968 0.8984; neighbours 2 Ti at 1.75–2.44 Å, 4 Pb at 2.72–2.96 Å
O ×2 at 0.5247 0.0000 0.9414; neighbours 2 Zr at 2.02–2.20 Å, 3 Pb at 2.38–3.05 Å
O ×4 at 0.7669 0.9520 0.4096; neighbours 2 Zr at 2.02–2.14 Å, 3 Pb at 2.38–3.03 Å
O ×4 at 0.2559 0.8454 0.3947; neighbours 1 Ti at 1.94 Å, 1 Zr at 2.16 Å, 2 Pb at 2.39–2.57 Å
O ×4 at 0.7419 0.7500 0.3892; neighbours 2 Ti at 2.01 Å, 2 Pb at 2.42–2.46 Å
O ×4 at 0.2345 0.6549 0.4013; neighbours 1 Ti at 1.96 Å, 1 Zr at 2.07 Å, 2 Pb at 2.52–2.67 Å
O ×4 at 0.7649 0.5556 0.4116; neighbours 2 Zr at 2.03–2.12 Å, 2 Pb at 2.41–2.96 Å
Volume 342.0 Å³ per formula unit, formation energy -2.592 eV/atom

---

### Li9Co5Mn2O16
Space group C2/m (No. 12), 64 atoms in the conventional cell
Cell: a = 14.778 Å, b = 2.804 Å, c = 12.476 Å, β = 91.30 °
Li ×4 at 0.4356 0.0000 0.8025; neighbours 6 O at 1.90–2.23 Å
Li ×4 at 0.6865 0.0000 0.5559; neighbours 6 O at 1.94–2.21 Å
Li ×4 at 0.4441 0.5000 0.3395; neighbours 6 O at 1.89–2.43 Å
Li ×4 at 0.3144 0.5000 0.9320; neighbours 6 O at 1.99–2.13 Å
Li ×2 at 0.5000 0.0000 0.5000; neighbours 6 O at 2.02–2.05 Å
Mn ×4 at 0.6245 0.0000 0.8728; neighbours 6 O at 1.88–1.95 Å, 2 Mn at 2.80 Å
Co ×4 at 0.3764 0.5000 0.6228; neighbours 6 O at 1.81–2.00 Å
Co ×2 at 0.5000 0.5000 0.0000; neighbours 6 O at 1.92 Å
Co ×4 at 0.2504 0.0000 0.7501; neighbours 6 O at 1.87–1.98 Å
O ×4 at 0.5361 0.5000 0.8534; neighbours 1 Co at 1.92 Å, 2 Mn at 1.93 Å, 3 Li at 2.13–2.43 Å
O ×4 at 0.2876 0.0000 0.6078; neighbours 3 Co at 1.87–1.93 Å, 3 Li at 2.09–2.14 Å
O ×4 at 0.5403 0.0000 0.3464; neighbours 4 Li at 1.90–2.02 Å, 2 Co at 1.90 Å
O ×4 at 0.4129 0.0000 0.9786; neighbours 2 Co at 1.92 Å, 1 Mn at 1.95 Å, 3 Li at 2.09–2.23 Å
O ×4 at 0.6618 0.0000 0.7299; neighbours 1 Mn at 1.88 Å, 2 Co at 1.93 Å, 3 Li at 2.21–2.26 Å
O ×4 at 0.3998 0.5000 0.4807; neighbours 1 Co at 1.81 Å, 5 Li at 1.89–2.05 Å
O ×4 at 0.2881 0.5000 0.0992; neighbours 2 Mn at 1.93 Å, 1 Co at 1.98 Å, 3 Li at 2.09–2.13 Å
O ×4 at 0.6646 0.5000 0.2251; neighbours 3 Co at 1.90–2.00 Å, 3 Li at 1.99–2.06 Å
Volume 258.4 Å³ per formula unit, formation energy -1.837 eV/atom

---

### K3TbSi2O7
Space group P6_3/mcm (No. 193), 78 atoms in the conventional cell
Cell: a = 9.863 Å, c = 14.360 Å
K ×2 at 0.0000 0.0000 0.0000; neighbours 6 O at 2.74 Å
K ×12 at 0.0000 0.6686 0.5901; neighbours 9 O at 2.75–3.46 Å
K ×4 at 0.6667 0.3333 0.2500; neighbours 9 O at 2.90–2.99 Å
Tb ×2 at 0.0000 0.0000 0.2500; neighbours 6 O at 2.29 Å
Tb ×4 at 0.6667 0.3333 0.5000; neighbours 6 O at 2.25 Å
Si ×12 at 0.6589 0.0000 0.3569; neighbours 4 O at 1.62–1.66 Å
O ×6 at 0.0000 0.5939 0.2500; neighbours 2 Si at 1.66 Å, 4 K at 2.99–3.46 Å
O ×12 at 0.8228 0.0000 0.3535; neighbours 1 Si at 1.62 Å, 1 Tb at 2.29 Å, 3 K at 2.74–2.95 Å
O ×24 at 0.8448 0.5234 0.4074; neighbours 1 Si at 1.62 Å, 1 Tb at 2.25 Å, 4 K at 2.75–3.01 Å
Volume 201.6 Å³ per formula unit, formation energy -3.035 eV/atom

---

### Re7B3
Space group P6_3mc (No. 186), 20 atoms in the conventional cell
Cell: a = 7.502 Å, c = 4.866 Å
Re ×2 at 0.3333 0.6667 0.0890; neighbours 3 B at 2.22 Å, 12 Re at 2.74–3.06 Å
Re ×6 at 0.7543 0.8772 0.2509; neighbours 3 B at 2.18–2.21 Å, 11 Re at 2.76–2.92 Å
Re ×6 at 0.9085 0.4543 0.0505; neighbours 4 B at 2.23–2.65 Å, 11 Re at 2.71–3.06 Å
B ×6 at 0.3802 0.1901 0.3396; neighbours 8 Re at 2.18–2.65 Å
Volume 118.6 Å³ per formula unit, formation energy -0.210 eV/atom